Relaxed crystal structure (calculated, machine-learned potential, ±3 kJ/mol per atom)

Li3MnCPO7
Space group P-1 (No. 2), 26 atoms in the conventional cell
Cell: a = 5.194 Å, b = 7.458 Å, c = 8.239 Å, α = 75.85 °, β = 88.42 °, γ = 76.51 °
Li ×2 at 0.9279 0.6488 0.7371; neighbours 4 O at 1.89–2.03 Å
Li ×2 at 0.9101 0.0266 0.7176; neighbours 4 O at 1.90–2.10 Å
Li ×2 at 0.5344 0.3949 0.7364; neighbours 4 O at 1.90–2.02 Å
Mn ×2 at 0.3999 0.8075 0.8661; neighbours 5 O at 2.04–2.28 Å
P ×2 at 0.0913 0.2496 0.9172; neighbours 4 O at 1.52–1.56 Å
C ×2 at 0.3590 0.7540 0.5646; neighbours 3 O at 1.25–1.30 Å
O ×2 at 0.6505 0.2319 0.5900; neighbours 1 C at 1.25 Å, 2 Li at 1.90 Å
O ×2 at 0.5692 0.6661 0.6586; neighbours 1 C at 1.30 Å, 2 Li at 1.95–2.02 Å, 1 Mn at 2.28 Å
O ×2 at 0.1554 0.8262 0.6423; neighbours 1 C at 1.30 Å, 2 Li at 1.94–1.98 Å, 1 Mn at 2.23 Å
O ×2 at 0.1868 0.4217 0.8202; neighbours 1 P at 1.52 Å, 2 Li at 1.89 Å
O ×2 at 0.1784 0.0829 0.8354; neighbours 1 P at 1.53 Å, 1 Li at 1.90 Å, 1 Mn at 2.07 Å
O ×2 at 0.7858 0.3015 0.9237; neighbours 1 P at 1.55 Å, 1 Li at 1.93 Å, 1 Mn at 2.04 Å
O ×2 at 0.7926 0.8123 0.8994; neighbours 1 P at 1.56 Å, 2 Li at 2.03–2.10 Å, 1 Mn at 2.08 Å
Volume 150.4 Å³ per formula unit, formation energy -2909 kJ/mol